## Crystal structures of K4MgV2O7 (computed, from a machine-learned potential, ±9 kJ/mol)

1) P1, 229.5 Å³ per formula unit, relative energy 33.6 kJ/mol; a = 5.797 Å, b = 6.308 Å, c = 7.167 Å, α = 79.1 °, β = 80.5 °, γ = 63.5 °
   K: 6 to 7 O at 2.53–3.54 Å
   Mg: 4 O at 1.89–1.98 Å
   V: 4 to 5 O at 1.68–2.24 Å
   O: 1 to 2 V at 1.68–2.24 Å, 3 to 4 K at 2.53–3.54 Å, 0 to 1 Mg at 1.89–1.98 Å

2) P1, 240.5 Å³ per formula unit, relative energy 0.0 kJ/mol; a = 5.747 Å, b = 6.208 Å, c = 7.445 Å, α = 90.7 °, β = 104.2 °, γ = 110.0 °
   K: 6 to 7 O at 2.51–3.51 Å
   Mg: 4 O at 1.91–2.02 Å
   V: 4 O at 1.71–1.89 Å
   O: 1 to 2 V at 1.71–1.89 Å, 0 to 1 Mg at 1.91–2.02 Å, 3 to 6 K at 2.51–3.51 Å

3) P1, 241.8 Å³ per formula unit, relative energy 2.9 kJ/mol; a = 5.954 Å, b = 6.605 Å, c = 7.026 Å, α = 105.9 °, β = 90.9 °, γ = 113.3 °
   K: 5 to 7 O at 2.50–3.36 Å
   Mg: 4 O at 1.94–2.00 Å
   V: 4 O at 1.69–1.89 Å
   O: 1 to 2 V at 1.69–1.89 Å, 2 to 4 K at 2.50–3.36 Å, 0 to 1 Mg at 1.94–2.00 Å

---

## Crystal structures of K4MgV4O10 (±12 kJ/mol)

1) P1, 283.2 Å³ per formula unit, relative energy 95.5 kJ/mol; a = 5.999 Å, b = 6.230 Å, c = 8.555 Å, α = 101.0 °, β = 106.8 °, γ = 104.9 °
   K: 8 to 9 O at 2.52–3.54 Å
   Mg: 4 O at 1.89–2.02 Å
   V: 4 to 5 O at 1.64–2.08 Å
   O: 0 to 1 Mg at 1.89–2.02 Å, 1 to 2 V at 1.64–2.08 Å, 2 to 4 K at 2.52–3.54 Å
2) P1, 313.4 Å³ per formula unit, relative energy 0.0 kJ/mol; a = 6.092 Å, b = 7.544 Å, c = 7.778 Å, α = 109.4 °, β = 92.2 °, γ = 109.5 °
   K: 5 to 8 O at 2.57–3.55 Å
   Mg: 4 O at 1.96–1.99 Å
   V: 3 to 5 O at 1.66–2.14 Å, 0 to 1 V at 2.86 Å
   O: 1 to 2 V at 1.66–2.14 Å, 1 to 4 K at 2.57–3.55 Å, 0 to 1 Mg at 1.96–1.99 Å